Lowest-energy products of mixtures of solids, 0 K (computed, from a machine-learned potential)

3 CeF4 + Pu ⟶ 3 CeF3 + PuF3   -10.39 ± 0.3 eV
2 DyF3 + 3 Sr ⟶ 2 Dy + 3 SrF2   -3.08 ± 0.2 eV
Sb2Se3 + OsSe2: no products of lower energy found


Crystal structures (±0.03 eV/atom)

### Li14Ce5Si11N19O7F2
Space group Pmn2_1 (No. 31), 116 atoms in the conventional cell
Cell: a = 7.661 Å, b = 9.953 Å, c = 17.071 Å
Li ×2; neighbours 1 O at 1.97 Å, 4 N at 2.00–2.49 Å
Li ×2; neighbours 4 N at 1.99–2.46 Å, 1 F at 2.01 Å
Li ×2; neighbours 5 N at 2.02–2.54 Å
Li ×2; neighbours 5 N at 2.03–2.50 Å
Li ×2; neighbours 2 O at 1.90 Å, 3 N at 2.14–2.48 Å
Li ×2; neighbours 2 O at 1.90 Å, 3 N at 2.15–2.48 Å
Li ×4; neighbours 1 O at 1.93 Å, 2 F at 1.95–2.05 Å, 1 N at 2.21 Å
Li ×4; neighbours 2 O at 1.96–1.98 Å, 1 F at 2.08 Å, 1 N at 2.26 Å
Li ×4; neighbours 1 O at 2.01 Å, 3 N at 2.04–2.10 Å
Li ×4; neighbours 1 O at 2.02 Å, 3 N at 2.04–2.09 Å
Ce ×4; neighbours 2 O at 2.20–2.42 Å, 5 N at 2.51–2.76 Å, 1 F at 2.66 Å
Ce ×2; neighbours 4 O at 2.35–2.50 Å, 3 N at 2.51–2.72 Å
Ce ×4; neighbours 1 O at 2.29 Å, 1 F at 2.60 Å, 6 N at 2.61–2.73 Å
Si ×4; neighbours 4 N at 1.72–1.76 Å
Si ×4; neighbours 4 N at 1.71–1.77 Å
Si ×2; neighbours 4 N at 1.71–1.74 Å
Si ×2; neighbours 4 N at 1.70–1.74 Å
Si ×2; neighbours 1 O at 1.68 Å, 3 N at 1.69–1.71 Å
Si ×2; neighbours 1 O at 1.68 Å, 3 N at 1.69 Å
Si ×2; neighbours 3 N at 1.69 Å, 1 O at 1.70 Å
Si ×2; neighbours 3 N at 1.69 Å, 1 O at 1.70 Å
Si ×2; neighbours 2 O at 1.69 Å, 2 N at 1.71 Å
N ×4; neighbours 2 Si at 1.69–1.72 Å, 3 Li at 2.04–2.48 Å, 1 Ce at 2.75 Å
N ×4; neighbours 2 Si at 1.69–1.72 Å, 3 Li at 2.04–2.48 Å, 1 Ce at 2.74 Å
N ×4; neighbours 2 Si at 1.69–1.72 Å, 3 Li at 2.07–2.54 Å, 1 Ce at 2.65 Å
N ×4; neighbours 2 Si at 1.69–1.71 Å, 3 Li at 2.06–2.50 Å, 1 Ce at 2.63 Å
N ×2; neighbours 2 Si at 1.69–1.71 Å, 3 Li at 2.00–2.09 Å
N ×2; neighbours 2 Si at 1.69–1.72 Å, 3 Li at 1.99–2.10 Å
N ×4; neighbours 2 Si at 1.71–1.77 Å, 1 Li at 2.21 Å, 2 Ce at 2.53–2.65 Å
N ×4; neighbours 2 Si at 1.71–1.76 Å, 1 Li at 2.26 Å, 2 Ce at 2.51–2.61 Å
N ×2; neighbours 2 Si at 1.74 Å, 3 Ce at 2.51–2.76 Å
N ×2; neighbours 2 Si at 1.72 Å, 3 Li at 2.03–2.15 Å
N ×2; neighbours 2 Si at 1.72 Å, 3 Li at 2.02–2.18 Å
N ×2; neighbours 2 Si at 1.71 Å, 3 Ce at 2.72 Å
N ×2; neighbours 2 Si at 1.70 Å, 3 Ce at 2.70–2.73 Å
O ×2; neighbours 2 Si at 1.70 Å, 2 Ce at 2.42 Å
O ×2; neighbours 1 Si at 1.68 Å, 3 Li at 1.91–2.01 Å, 1 Ce at 2.36 Å
O ×2; neighbours 1 Si at 1.68 Å, 3 Li at 1.91–2.02 Å, 1 Ce at 2.35 Å
O ×4; neighbours 1 Si at 1.69 Å, 2 Li at 1.93–1.96 Å, 1 Ce at 2.50 Å
O ×2; neighbours 3 Li at 1.97 Å, 2 Ce at 2.29 Å
O ×2; neighbours 2 Li at 1.90 Å, 2 Ce at 2.20 Å
F ×2; neighbours 3 Li at 1.95–2.01 Å, 2 Ce at 2.60 Å
F ×2; neighbours 4 Li at 2.05–2.08 Å, 2 Ce at 2.66 Å
Volume 650.9 Å³ per formula unit, formation energy -1.828 eV/atom

### Rb2LiCeF6
Space group Fm-3m (No. 225), 40 atoms in the conventional cell
Cell: a = 8.677 Å
Rb ×8; neighbours 12 F at 3.07 Å
Li ×4; neighbours 6 F at 2.07 Å
Ce ×4; neighbours 6 F at 2.27 Å
F ×24; neighbours 1 Li at 2.07 Å, 1 Ce at 2.27 Å, 4 Rb at 3.07 Å
Volume 163.3 Å³ per formula unit, formation energy -3.514 eV/atom

### CeN2F6
Space group P-1 (No. 2), 36 atoms in the conventional cell
Cell: a = 4.271 Å, b = 7.165 Å, c = 19.517 Å, α = 86.27 °, β = 87.11 °, γ = 89.96 °
Ce ×2; neighbours 7 F at 2.01–2.27 Å
Ce ×2; neighbours 7 F at 2.00–2.27 Å
N ×2; neighbours 1 N at 1.23 Å, 1 F at 1.38 Å
N ×2; neighbours 1 F at 1.32 Å
N ×2; neighbours 1 N at 1.23 Å, 1 F at 1.38 Å
N ×2; neighbours 1 F at 1.32 Å
F ×2; neighbours 2 Ce at 2.24–2.26 Å
F ×2; neighbours 1 Ce at 2.01 Å
F ×2; neighbours 2 Ce at 2.25–2.26 Å
F ×2; neighbours 1 Ce at 2.00 Å
F ×2; neighbours 1 N at 1.38 Å
F ×2; neighbours 1 N at 1.32 Å
F ×2; neighbours 1 N at 1.38 Å
F ×2; neighbours 1 N at 1.32 Å
F ×2; neighbours 2 Ce at 2.24–2.27 Å
F ×2; neighbours 2 Ce at 2.25 Å
F ×2; neighbours 2 Ce at 2.24–2.27 Å
F ×2; neighbours 2 Ce at 2.24 Å
Volume 148.8 Å³ per formula unit, formation energy -1.829 eV/atom

### Ce3NF6
Space group Cm (No. 8), 20 atoms in the conventional cell
Cell: a = 13.446 Å, b = 3.971 Å, c = 5.900 Å, β = 115.53 °
Ce ×2; neighbours 1 N at 2.29 Å, 9 F at 2.54–2.68 Å
Ce ×2; neighbours 8 F at 2.43–2.91 Å, 2 N at 2.45 Å
Ce ×2; neighbours 1 N at 2.27 Å, 9 F at 2.36–3.08 Å
N ×2; neighbours 4 Ce at 2.27–2.45 Å
F ×2; neighbours 4 Ce at 2.43–2.59 Å
F ×2; neighbours 4 Ce at 2.45–2.58 Å
F ×2; neighbours 4 Ce at 2.51–2.92 Å
F ×2; neighbours 6 Ce at 2.68–3.08 Å
F ×2; neighbours 4 Ce at 2.36–2.57 Å
F ×2; neighbours 4 Ce at 2.43–2.56 Å
Volume 142.1 Å³ per formula unit, formation energy -3.803 eV/atom

### CePNO4F2
Space group P2_1 (No. 4), 18 atoms in the conventional cell
Cell: a = 6.958 Å, b = 5.801 Å, c = 7.331 Å, β = 116.50 °
Ce ×2; neighbours 4 O at 2.18–2.60 Å, 4 F at 2.23–2.29 Å
P ×2; neighbours 4 O at 1.50–1.59 Å
N ×2
O ×2; neighbours 1 P at 1.50 Å, 1 Ce at 2.25 Å
O ×2; neighbours 1 P at 1.52 Å, 1 Ce at 2.18 Å
O ×2; neighbours 1 P at 1.51 Å, 1 Ce at 2.28 Å
O ×2; neighbours 1 P at 1.59 Å, 1 Ce at 2.60 Å
F ×2; neighbours 2 Ce at 2.26–2.29 Å
F ×2; neighbours 2 Ce at 2.23–2.28 Å
Volume 132.4 Å³ per formula unit, formation energy -1.972 eV/atom

### NaCeTiNbO6F
Space group P4_122 (No. 91), 44 atoms in the conventional cell
Cell: a = 7.275 Å, c = 10.337 Å
Na ×4; neighbours 2 F at 2.15 Å, 6 O at 2.46–2.82 Å
Ce ×4; neighbours 2 F at 2.32 Å, 6 O at 2.47–2.61 Å
Ti ×4; neighbours 6 O at 1.96 Å
Nb ×4; neighbours 6 O at 1.97–1.98 Å
O ×8; neighbours 1 Ti at 1.96 Å, 1 Nb at 1.98 Å, 1 Ce at 2.47 Å, 1 Na at 2.82 Å
O ×4; neighbours 2 Ti at 1.96 Å, 2 Ce at 2.61 Å
O ×8; neighbours 1 Ti at 1.96 Å, 1 Nb at 1.97 Å, 1 Ce at 2.50 Å, 1 Na at 2.71 Å
O ×4; neighbours 2 Nb at 1.97 Å, 2 Na at 2.46 Å
F ×4; neighbours 2 Na at 2.15 Å, 2 Ce at 2.32 Å
Volume 136.8 Å³ per formula unit, formation energy -3.277 eV/atom


Lowest-energy products of mixtures of solids, 0 K

3 CeF4 + Rh = 3 CeF3 + RhF3
Formation energies (kcal/mol): CeF4 -455.2; Rh 0.0; CeF3 -408.7; RhF3 -151.5.
ΔE = 3×(-408.7) + 1×(-151.5) − 3×(-455.2) − 1×(0.0) ≈ -12 ± 7 kcal/mol

Lu2Te3 + Tl2Te = 2 LuTlTe2
Formation energies (kcal/mol): Lu2Te3 -181.9; Tl2Te -17.5; LuTlTe2 -104.9.
ΔE = 2×(-104.9) − 1×(-181.9) − 1×(-17.5) ≈ -10 ± 6 kcal/mol

Tb2O3 + WO3 = Tb2WO6
Formation energies (kcal/mol): Tb2O3 -444; WO3 -203; Tb2WO6 -681.
ΔE = 1×(-681) − 1×(-444) − 1×(-203) = -34 ± 3 kcal/mol

WCl6 + AsCl5: no products of lower energy found

TbCl3 + NbCl5: no products of lower energy found

AsCl3 + Al = As + AlCl3
Formation energies (kcal/mol): AsCl3 -78; Al 0; As 0; AlCl3 -170.
ΔE = 1×(0) + 1×(-170) − 1×(-78) − 1×(0) = -92 ± 2 kcal/mol

Pr2O3 + 2 Dy = 2 Pr + Dy2O3
Formation energies (kcal/mol): Pr2O3 -429.7; Dy 0.0; Pr 0.0; Dy2O3 -447.3.
ΔE = 2×(0.0) + 1×(-447.3) − 1×(-429.7) − 2×(0.0) ≈ -18 ± 3 kcal/mol

Tm2Se3 + Na2Se: no products of lower energy found

HoN + In: no products of lower energy found

5 SbCl3 + 3 Ta = 5 Sb + 3 TaCl5
Formation energies (kcal/mol): SbCl3 -93.4; Ta 0.0; Sb 0.0; TaCl5 -208.6.
ΔE = 5×(0.0) + 3×(-208.6) − 5×(-93.4) − 3×(0.0) ≈ -159 ± 10 kcal/mol


CeF3 + EuF2: no products of lower energy found
SnI2 + YI3: no products of lower energy found
SnSe + Ag: no products of lower energy found
XeF2 + Mn → Xe + MnF2   -171 ± 1.8 kcal/mol
ZnF2 + Mo: no products of lower energy found
Co2S3 + 2 Lu → 2 Co + Lu2S3   -210 ± 6 kcal/mol
PbI2 + TiI4: no products of lower energy found
3 HgCl2 + 2 Ce → 3 Hg + 2 CeCl3   -341 ± 5 kcal/mol


2 CeF4 + AsF3 → AsF5 + 2 CeF3   -4 ± 2 kcal/mol
2 ReF7 + 4 SnF2 → Re + ReF6 + 4 SnF4   -160 ± 13 kcal/mol
Ga2Se3 + 3 CuSe → CuSe2 + 2 CuGaSe2   -16 ± 8 kcal/mol
Fe2O3 + Au: no products of lower energy found


CeF3 + Zr: no products of lower energy found
13 CdBr2 + 12 Sm ⟶ 13 Cd + 2 Sm6Br13   −46.35 ± 0.8 eV
BeI2 + CeI3: no products of lower energy found